# Relaxed crystal structures (computed, machine-learned potential, ±1.2 kcal/mol per atom)

SbNS2Cl6
Space group Immm (No. 71), 20 atoms in the conventional cell
Cell: a = 6.974 Å, b = 7.923 Å, c = 9.065 Å
Sb ×2; neighbours 6 Cl at 2.36 Å
S ×4; neighbours 1 N at 1.49 Å
N ×2; neighbours 2 S at 1.49 Å
Cl ×8; neighbours 1 Sb at 2.37 Å
Cl ×4; neighbours 1 Sb at 2.36 Å
Volume 250.4 Å³ per formula unit, formation energy -102 kcal/mol

NO
Space group C2/c (No. 15), 16 atoms in the conventional cell
Cell: a = 7.188 Å, b = 5.137 Å, c = 6.688 Å, β = 104.28 °
N ×4; neighbours 1 N at 1.40 Å
N ×4; neighbours 2 O at 1.22 Å, 1 N at 1.40 Å
O ×8; neighbours 1 N at 1.22 Å
Volume 29.9 Å³ per formula unit, formation energy 44 kcal/mol

ErScO3
Space group Pnma (No. 62), 20 atoms in the conventional cell
Cell: a = 5.683 Å, b = 7.874 Å, c = 5.380 Å
Er ×4; neighbours 8 O at 2.21–2.86 Å
Sc ×4; neighbours 6 O at 2.07–2.12 Å
O ×8; neighbours 2 Sc at 2.07–2.09 Å, 3 Er at 2.23–2.86 Å
O ×4; neighbours 2 Sc at 2.12 Å, 2 Er at 2.21–2.30 Å
Volume 60.2 Å³ per formula unit, formation energy -456 kcal/mol

CuH4P2O4
Space group Pbca (No. 61), 44 atoms in the conventional cell
Cell: a = 5.273 Å, b = 6.166 Å, c = 14.057 Å
Cu ×4; neighbours 4 O at 1.94–1.97 Å
P ×8; neighbours 2 H at 1.39 Å, 2 O at 1.51 Å
H ×8; neighbours 1 P at 1.39 Å
H ×8; neighbours 1 P at 1.40 Å
O ×8; neighbours 1 P at 1.51 Å, 1 Cu at 1.94 Å
O ×8; neighbours 1 P at 1.52 Å, 1 Cu at 1.97 Å
Volume 114.2 Å³ per formula unit, formation energy -280 kcal/mol

NaPrHfTiO6
Space group F-43m (No. 216), 40 atoms in the conventional cell
Cell: a = 7.905 Å
Na ×4; neighbours 12 O at 2.80 Å
Pr ×4; neighbours 12 O at 2.80 Å
Hf ×4; neighbours 6 O at 2.03 Å
Ti ×4; neighbours 6 O at 1.92 Å
O ×24; neighbours 1 Ti at 1.92 Å, 1 Hf at 2.03 Å, 2 Na at 2.80 Å, 2 Pr at 2.80 Å
Volume 123.5 Å³ per formula unit, formation energy -766 kcal/mol

PrSn2
Space group Cmmm (No. 65), 12 atoms in the conventional cell
Cell: a = 4.451 Å, b = 15.711 Å, c = 4.584 Å
Pr ×4; neighbours 10 Sn at 3.19–3.52 Å, 7 Pr at 3.96–4.58 Å
Sn ×4; neighbours 2 Sn at 3.04 Å, 6 Pr at 3.25–3.52 Å
Sn ×2; neighbours 4 Pr at 3.19 Å, 4 Sn at 3.19 Å
Sn ×2; neighbours 4 Sn at 3.19 Å, 4 Pr at 3.24 Å
Volume 80.1 Å³ per formula unit, formation energy -54 kcal/mol